Crystal structures (calculated, machine-learned potential, ±0.05 eV/atom)

Rb2BiF5
Space group Pnma (No. 62), 32 atoms in the conventional cell
Cell: a = 8.263 Å, b = 6.270 Å, c = 12.566 Å
Rb ×4 at 0.0027 0.2500 0.7353
Rb ×4 at 0.6606 0.2500 0.4175
Bi ×4 at 0.6861 0.2500 0.0630
F ×4 at 0.7766 0.2500 0.8927
F ×8 at 0.8552 0.9977 0.1058
F ×4 at 0.5000 0.0000 0.0000
F ×4 at 0.5510 0.2500 0.2143
Volume 162.8 Å³ per formula unit, formation energy −2.658 eV/atom

---

LiHfPd2
Space group Fm-3m (No. 225), 16 atoms in the conventional cell
Cell: a = 6.305 Å
Li ×4 at 0.5000 0.0000 0.5000
Hf ×4 at 0.5000 0.0000 0.0000
Pd ×8 at 0.2500 0.2500 0.2500
Volume 62.7 Å³ per formula unit, formation energy −0.601 eV/atom
Same arrangement of atoms: BeTi2Re, MgRu2Sn, NiCuAl2, TaVRu2

---

K2CuNdI6
Space group Fm-3m (No. 225), 40 atoms in the conventional cell
Cell: a = 11.739 Å
K ×8 at 0.7500 0.2500 0.2500
Nd ×4 at 0.0000 0.5000 0.0000
Cu ×4 at 0.5000 0.5000 0.0000
I ×24 at 0.2408 0.0000 0.0000
Volume 404.5 Å³ per formula unit, formation energy −1.292 eV/atom
Same arrangement of atoms: Rb2AgMoI6, Eu2TiNbO6, LiTl2InCl6, Rb2LiInCl6

* * *

Crystal structure (±1.2 kcal/mol per atom)

DySi2
Space group I4_1/amd (No. 141), 12 atoms in the conventional cell, origin choice 2
Cell: a = 3.914 Å, c = 14.628 Å
Dy ×4 at 0.5000 0.2500 0.1250; neighbours 12 Si at 3.01–3.15 Å, 8 Dy at 3.91–4.15 Å
Si ×8 at 0.0000 0.7500 0.0435; neighbours 3 Si at 2.33–2.38 Å, 6 Dy at 3.01–3.15 Å
Volume 56.0 Å³ per formula unit, formation energy -39 kcal/mol